## Crystal structures (calculated, ±1.2 kcal/mol per atom)

### HgY2O4
Space group C2/m (No. 12), 28 atoms in the conventional cell
Cell: a = 13.489 Å, b = 3.595 Å, c = 9.995 Å, β = 122.45 °
Y ×4 at 0.8811 0.5000 0.0393
Y ×4 at 0.8396 0.0000 0.6995
Hg ×4 at 0.6137 0.5000 0.6621
O ×4 at 0.7653 0.0000 0.8849
O ×4 at 0.7019 0.5000 0.5548
O ×4 at 0.9643 0.0000 0.2178
O ×4 at 0.9176 0.5000 0.8469
Volume 102.2 Å³ per formula unit, formation energy -484 kcal/mol

### HgZrO3
Space group R32 (No. 155), 15 atoms in the conventional cell
Cell: a = 5.427 Å, c = 7.762 Å
Zr ×3 at 0.3333 0.6667 0.1667
Hg ×3 at 0.3333 0.6667 0.6667
O ×9 at 0.4040 0.4040 0.0000
Volume 66.0 Å³ per formula unit, formation energy -262 kcal/mol

### OsHg
Space group P-6m2 (No. 187), 2 atoms in the conventional cell
Cell: a = 2.854 Å, c = 4.700 Å
Hg ×1 at 0.6667 0.3333 0.0000
Os ×1 at 0.3333 0.6667 0.5000
Volume 33.2 Å³ per formula unit, formation energy 37 kcal/mol

### Tm2OsHg
Space group Fm-3m (No. 225), 16 atoms in the conventional cell
Cell: a = 6.931 Å
Tm ×8 at 0.2500 0.2500 0.7500
Hg ×4 at 0.0000 0.0000 0.0000
Os ×4 at 0.5000 0.5000 0.5000
Volume 83.2 Å³ per formula unit, formation energy -34 kcal/mol

### Pd5HgP
Space group P4/mmm (No. 123), 7 atoms in the conventional cell
Cell: a = 3.911 Å, c = 6.936 Å
Hg ×1 at 0.0000 0.0000 0.0000
P ×1 at 0.5000 0.5000 0.5000
Pd ×4 at 0.5000 0.0000 0.3006
Pd ×1 at 0.5000 0.5000 0.0000
Volume 106.1 Å³ per formula unit, formation energy -71 kcal/mol

### Rb2HgPSe5
Space group P4_2/n (No. 86), 72 atoms in the conventional cell, origin choice 2
Cell: a = 17.501 Å, c = 7.106 Å
Rb ×8 at 0.8954 0.9249 0.7684
Rb ×8 at 0.1629 0.8718 0.7263
Hg ×8 at 0.8792 0.6866 0.2244
P ×8 at 0.4821 0.6558 0.2630
Se ×8 at 0.0203 0.2296 0.9731
Se ×8 at 0.4497 0.0544 0.7512
Se ×8 at 0.1816 0.2398 0.4839
Se ×8 at 0.5040 0.2872 0.4677
Se ×8 at 0.1230 0.6361 0.7137
Volume 272.0 Å³ per formula unit, formation energy -150 kcal/mol

### Hg3P2S8
Space group Pca2_1 (No. 29), 52 atoms in the conventional cell
Cell: a = 10.489 Å, b = 10.462 Å, c = 10.764 Å
Hg ×4 at 0.4183 0.6233 0.0905
Hg ×4 at 0.1574 0.3020 0.3732
Hg ×4 at 0.8731 0.0757 0.3316
P ×4 at 0.3586 0.6056 0.3881
P ×4 at 0.1384 0.1147 0.1036
S ×4 at 0.2625 0.4850 0.5079
S ×4 at 0.2639 0.0120 0.9982
S ×4 at 0.5210 0.7931 0.9799
S ×4 at 0.9671 0.2822 0.5051
S ×4 at 0.7680 0.7695 0.1940
S ×4 at 0.7437 0.2817 0.2811
S ×4 at 0.5495 0.0146 0.2166
S ×4 at 0.9710 0.5090 0.2801
Volume 295.3 Å³ per formula unit, formation energy -80 kcal/mol

### Hg2P2S7
Space group C2 (No. 5), 22 atoms in the conventional cell
Cell: a = 10.886 Å, b = 5.790 Å, c = 8.073 Å, β = 103.48 °
Hg ×4 at 0.7898 0.0001 0.3040
P ×4 at 0.9132 0.0028 0.7942
S ×4 at 0.9717 0.7621 0.2634
S ×4 at 0.7593 0.8672 0.8577
S ×2 at 0.0000 0.2225 0.0000
S ×4 at 0.8736 0.2504 0.6071
Volume 247.4 Å³ per formula unit, formation energy -70 kcal/mol


## Crystal structures (±0.05 eV/atom)

HgPSe3
Space group C2/c (No. 15), 40 atoms in the conventional cell
Cell: a = 6.504 Å, b = 11.323 Å, c = 13.586 Å, β = 98.72 °
Hg ×8 at 0.6729 0.0975 0.9299; neighbours 4 Se at 2.59–2.77 Å
P ×8 at 0.7963 0.2676 0.5828; neighbours 3 Se at 2.17–2.21 Å, 1 P at 2.27 Å
Se ×8 at 0.6326 0.1944 0.1112; neighbours 1 P at 2.21 Å, 2 Hg at 2.75–2.77 Å
Se ×8 at 0.1167 0.0800 0.1216; neighbours 1 P at 2.19 Å, 1 Hg at 2.59 Å
Se ×8 at 0.7793 0.3910 0.3406; neighbours 1 P at 2.17 Å, 1 Hg at 2.67 Å
Volume 123.6 Å³ per formula unit, formation energy -0.199 eV/atom

---

HgSiP2
Space group I-42d (No. 122), 16 atoms in the conventional cell
Cell: a = 5.606 Å, c = 10.533 Å
Si ×4 at 0.0000 0.5000 0.7500; neighbours 4 P at 2.25 Å
Hg ×4 at 0.5000 0.0000 0.7500; neighbours 4 P at 2.53 Å
P ×8 at 0.2500 0.7924 0.3750; neighbours 2 Si at 2.25 Å, 2 Hg at 2.53 Å
Volume 82.8 Å³ per formula unit, formation energy -0.120 eV/atom
Same arrangement of atoms: CuInTe2, MnSiAs2, BeSiN2, CuGaTe2

---

HgSnP14
Space group Pnma (No. 62), 64 atoms in the conventional cell
Cell: a = 12.709 Å, b = 9.805 Å, c = 10.656 Å
Sn ×4 at 0.6738 0.2500 0.4041; neighbours 4 P at 2.67–2.93 Å
Hg ×4 at 0.3148 0.2500 0.5074; neighbours 4 P at 2.50–2.66 Å
P ×4 at 0.4708 0.2500 0.3407; neighbours 2 P at 2.20 Å, 1 Hg at 2.66 Å, 1 Sn at 2.67 Å
P ×4 at 0.4133 0.2500 0.9010; neighbours 3 P at 2.21–2.24 Å
P ×8 at 0.5293 0.0759 0.6493; neighbours 3 P at 2.19–2.21 Å
P ×8 at 0.5679 0.5829 0.7893; neighbours 3 P at 2.20–2.28 Å
P ×8 at 0.5756 0.0794 0.0823; neighbours 3 P at 2.19–2.28 Å
P ×8 at 0.8183 0.0760 0.6662; neighbours 3 P at 2.19–2.22 Å
P ×8 at 0.8591 0.0429 0.8632; neighbours 2 P at 2.19 Å, 1 Hg at 2.52 Å, 1 Sn at 2.93 Å
P ×4 at 0.5559 0.2500 0.7777; neighbours 3 P at 2.21–2.24 Å
P ×4 at 0.6706 0.2500 0.1524; neighbours 2 P at 2.19 Å, 1 Hg at 2.50 Å, 1 Sn at 2.68 Å
Volume 331.9 Å³ per formula unit, formation energy -0.032 eV/atom

---

Hg3Pb
Space group P6_3/mmc (No. 194), 8 atoms in the conventional cell
Cell: a = 6.483 Å, c = 5.368 Å
Hg ×6 at 0.3263 0.1632 0.7500; neighbours 6 Hg at 3.17–3.25 Å, 4 Pb at 3.24–3.29 Å
Pb ×2 at 0.6667 0.3333 0.2500; neighbours 12 Hg at 3.24–3.29 Å
Volume 97.7 Å³ per formula unit, formation energy 0.044 eV/atom